Median bond lengths in relaxed crystals (computed, from a machine-learned potential)

bond   neighbours  average length, median (Å)  average length, middle 80% (Å)  crystals  example
Au–Cl  2           2.29                        2.26–2.32                       9         AuCl2
Au–Cl  4           2.29                        2.28–2.32                       40        Na2CuAuCl6
Au–Cl  6           2.68                        2.45–2.70                       69        Cs2SmAuCl6


B(III)–O: neighbours 3; average length, median 1.37 Å; average length, middle 80% 1.36–1.39 Å; crystals 444; example Li2Lu5B3O13. B(III)–O: neighbours 4; average length, median 1.47 Å; average length, middle 80% 1.46–1.49 Å; crystals 227; example LaBSiO5.